Relaxed crystal structure (computed, from a machine-learned potential, ±0.05 eV per atom)

FeH24C8N2Cl4
Space group Pnma (No. 62), 156 atoms in the conventional cell
Cell: a = 12.218 Å, b = 8.965 Å, c = 15.078 Å
Fe ×4 at 0.2525 0.7500 0.4056; neighbours 4 Cl at 2.30 Å
H ×8 at 0.6127 0.6511 0.7544; neighbours 1 C at 1.09 Å
H ×8 at 0.8523 0.8498 0.5204; neighbours 1 C at 1.09 Å
H ×8 at 0.8668 0.5166 0.3834; neighbours 1 C at 1.09 Å
H ×8 at 0.9887 0.8835 0.3556; neighbours 1 C at 1.09 Å
H ×8 at 0.3754 0.6164 0.2194; neighbours 1 C at 1.09 Å
H ×8 at 0.8805 0.6148 0.8061; neighbours 1 C at 1.09 Å
H ×8 at 0.5897 0.1194 0.4220; neighbours 1 C at 1.09 Å
H ×8 at 0.7985 0.3496 0.9170; neighbours 1 C at 1.09 Å
H ×8 at 0.4965 0.5163 0.6517; neighbours 1 C at 1.09 Å
H ×8 at 0.1533 0.8495 0.8990; neighbours 1 C at 1.09 Å
H ×4 at 0.2117 0.7500 0.1851; neighbours 1 C at 1.09 Å
H ×4 at 0.0666 0.7500 0.9749; neighbours 1 C at 1.09 Å
H ×4 at 0.9962 0.7500 0.7040; neighbours 1 C at 1.09 Å
H ×4 at 0.5256 0.2500 0.9942; neighbours 1 C at 1.09 Å
C ×8 at 0.4451 0.6146 0.6443; neighbours 3 H at 1.09 Å, 1 N at 1.49 Å
C ×8 at 0.6001 0.3856 0.8500; neighbours 3 H at 1.09 Å, 1 N at 1.49 Å
C ×4 at 0.4379 0.2500 0.2525; neighbours 3 H at 1.09 Å, 1 N at 1.49 Å
C ×4 at 0.1145 0.2500 0.5107; neighbours 3 H at 1.09 Å, 1 N at 1.49 Å
C ×4 at 0.2668 0.2500 0.6151; neighbours 3 H at 1.09 Å, 1 N at 1.49 Å
C ×4 at 0.8961 0.2500 0.0905; neighbours 3 H at 1.09 Å, 1 N at 1.49 Å
N ×4 at 0.8546 0.7500 0.3937; neighbours 4 C at 1.49 Å
N ×4 at 0.5138 0.7500 0.6569; neighbours 4 C at 1.49 Å
Cl ×4 at 0.3145 0.2500 0.0484; neighbours 1 Fe at 2.30 Å
Cl ×8 at 0.8026 0.4669 0.6643; neighbours 1 Fe at 2.31 Å
Cl ×4 at 0.5590 0.2500 0.6066; neighbours 1 Fe at 2.31 Å
Volume 412.9 Å³ per formula unit, formation energy −13.16 eV per formula unit